# Relaxed crystal structures (computed, machine-learned potential, ±0.05 eV per atom)

### Na3YSn3P6O24
Space group P1 (No. 1), 111 atoms in the conventional cell
Cell: a = 8.668 Å, b = 8.736 Å, c = 22.373 Å, α = 89.93 °, β = 89.95 °, γ = 60.28 °
Na: neighbours 6 to 8 O at 2.25–3.03 Å
Y: neighbours 6 O at 2.10–2.33 Å
Sn: neighbours 6 O at 1.97–2.08 Å
P: neighbours 4 O at 1.50–1.56 Å
O: neighbours 1 P at 1.50–1.56 Å, 0 to 1 Y at 2.10–2.33 Å, 0 to 2 Na at 2.25–3.03 Å, 0 to 1 Sn at 1.97–2.08 Å
Volume 490.4 Å³ per formula unit, formation energy -94.51 eV per formula unit

### GdCu2
Space group Imma (No. 74), 12 atoms in the conventional cell
Cell: a = 4.325 Å, b = 6.843 Å, c = 7.316 Å
Gd ×4 at 0.5000 0.7500 0.9571; neighbours 12 Cu at 2.97–3.13 Å, 8 Gd at 3.48–4.80 Å
Cu ×8 at 0.0000 0.0533 0.8349; neighbours 4 Cu at 2.49–2.69 Å, 6 Gd at 2.97–3.13 Å
Volume 54.1 Å³ per formula unit, formation energy -0.67 eV per formula unit

### ZnFe3Nb3O12F2
Space group P1 (No. 1), 21 atoms in the conventional cell
Cell: a = 4.898 Å, b = 5.066 Å, c = 10.770 Å, α = 78.75 °, β = 80.12 °, γ = 87.03 °
Nb ×1 at 0.5355 0.7435 0.1602; neighbours 6 O at 1.81–2.36 Å
Nb ×1 at 0.4359 0.7452 0.6667; neighbours 6 O at 1.81–2.20 Å
Nb ×1 at 0.8850 0.8442 0.3677; neighbours 4 O at 1.78–1.99 Å, 1 F at 2.02 Å
Zn ×1 at 0.4283 0.0976 0.8724; neighbours 4 O at 1.95–2.20 Å, 1 F at 2.11 Å
Fe ×1 at 0.9121 0.2616 0.6327; neighbours 5 O at 1.91–2.14 Å, 1 F at 2.06 Å
Fe ×1 at 0.0510 0.3017 0.0988; neighbours 4 O at 1.84–2.09 Å, 1 F at 1.95 Å
Fe ×1 at 0.9011 0.6204 0.8400; neighbours 5 O at 1.92–2.14 Å, 1 F at 2.05 Å
O ×1 at 0.3807 0.0528 0.0629; neighbours 1 Nb at 1.91 Å, 1 Zn at 1.99 Å, 1 Fe at 2.03 Å
O ×1 at 0.2681 0.0434 0.5882; neighbours 1 Nb at 1.81 Å, 1 Fe at 2.05 Å
O ×1 at 0.2523 0.8279 0.3322; neighbours 2 Nb at 1.78–2.21 Å
O ×1 at 0.2468 0.7825 0.8408; neighbours 1 Fe at 1.92 Å, 1 Zn at 1.98 Å, 1 Nb at 1.98 Å
O ×1 at 0.2757 0.4977 0.1660; neighbours 1 Nb at 1.81 Å, 1 Fe at 1.84 Å
O ×1 at 0.1572 0.4904 0.6809; neighbours 1 Nb at 1.89 Å, 2 Fe at 1.91–2.14 Å
O ×1 at 0.7491 0.5808 0.2941; neighbours 2 Nb at 1.88–1.95 Å
O ×1 at 0.7917 0.0753 0.2128; neighbours 1 Fe at 1.87 Å, 2 Nb at 1.95–2.36 Å
O ×1 at 0.6442 0.4075 0.7788; neighbours 1 Zn at 1.95 Å, 2 Fe at 1.97–2.09 Å, 1 Nb at 2.20 Å
O ×1 at 0.7417 0.9287 0.7357; neighbours 2 Fe at 1.95–1.97 Å, 1 Nb at 2.11 Å, 1 Zn at 2.20 Å
O ×1 at 0.8007 0.6248 0.0301; neighbours 1 Nb at 1.91 Å, 2 Fe at 2.03–2.09 Å
O ×1 at 0.7375 0.6244 0.5377; neighbours 2 Nb at 1.99–2.00 Å, 1 Fe at 2.14 Å
F ×1 at 0.0247 0.2474 0.9266; neighbours 2 Fe at 1.95–2.05 Å, 1 Zn at 2.11 Å
F ×1 at 0.8307 0.1443 0.4698; neighbours 1 Nb at 2.02 Å, 1 Fe at 2.06 Å
Volume 258.2 Å³ per formula unit, formation energy -47.56 eV per formula unit

### GdPtSn
Space group P-62m (No. 189), 9 atoms in the conventional cell
Cell: a = 7.449 Å, c = 4.004 Å
Gd ×3 at 0.4061 0.4061 0.5000; neighbours 5 Pt at 3.02 Å, 6 Sn at 3.20–3.32 Å, 6 Gd at 3.92–4.00 Å
Sn ×3 at 0.7420 0.7420 0.0000; neighbours 4 Pt at 2.78–2.81 Å, 6 Gd at 3.20–3.32 Å, 2 Sn at 3.33 Å
Pt ×2 at 0.6667 0.3333 0.0000; neighbours 3 Sn at 2.81 Å, 6 Gd at 3.02 Å
Pt ×1 at 0.0000 0.0000 0.5000; neighbours 6 Sn at 2.78 Å, 3 Gd at 3.03 Å
Volume 64.1 Å³ per formula unit, formation energy -3.52 eV per formula unit

---

# Relaxed crystal structures (±5 kJ/mol per atom)

Li2Cu3C3O9
Space group P1 (No. 1), 102 atoms in the conventional cell
Cell: a = 6.326 Å, b = 13.928 Å, c = 14.177 Å, α = 60.63 °, β = 83.11 °, γ = 88.37 °
Li: neighbours 4 to 5 O at 1.83–2.29 Å
Cu: neighbours 2 to 5 O at 1.86–2.43 Å
C: neighbours 3 O at 1.24–1.33 Å
O: neighbours 1 C at 1.24–1.33 Å, 0 to 2 Li at 1.83–2.29 Å, 0 to 2 Cu at 1.86–2.43 Å
Volume 180.0 Å³ per formula unit, formation energy -2315 kJ/mol

---

GaV2N
Space group P6_3/mmc (No. 194), 8 atoms in the conventional cell
Cell: a = 2.899 Å, c = 12.808 Å
V ×4 at 0.6667 0.3333 0.5857; neighbours 3 N at 2.00 Å, 3 Ga at 2.69 Å, 3 V at 2.76 Å
Ga ×2 at 0.6667 0.3333 0.2500; neighbours 6 V at 2.69 Å, 6 Ga at 2.90 Å
N ×2 at 0.0000 0.0000 0.5000; neighbours 6 V at 2.00 Å
Volume 46.6 Å³ per formula unit, formation energy -313 kJ/mol